Relaxed crystal structures (computed, ±0.03 eV/atom)

### Na8MgSn3Si5SO24
Space group P1 (No. 1), 126 atoms in the conventional cell
Cell: a = 8.966 Å, b = 8.974 Å, c = 21.790 Å, α = 89.39 °, β = 89.97 °, γ = 60.07 °
Na: neighbours 5 to 8 O at 2.22–3.05 Å
Mg: neighbours 5 to 6 O at 1.92–2.47 Å
Si: neighbours 4 O at 1.58–1.69 Å
Sn: neighbours 6 O at 1.95–2.41 Å
S: neighbours 4 O at 1.44–1.50 Å
O: neighbours 0 to 1 S at 1.44–1.50 Å, 0 to 1 Mg at 1.92–2.47 Å, 1 to 4 Na at 2.22–3.05 Å, 0 to 1 Si at 1.58–1.69 Å, 0 to 1 Sn at 1.95–2.41 Å
Volume 506.4 Å³ per formula unit, formation energy -2.489 eV/atom

---

### Na10Mg3Sn5Si6S6O48
Space group P1 (No. 1), 234 atoms in the conventional cell
Cell: a = 8.768 Å, b = 15.248 Å, c = 22.142 Å, α = 89.26 °, β = 89.54 °, γ = 89.95 °
Na: neighbours 5 to 9 O at 2.22–3.04 Å
Mg: neighbours 5 to 6 O at 1.89–2.56 Å
Si: neighbours 4 O at 1.56–1.68 Å
Sn: neighbours 6 O at 1.90–2.38 Å
S: neighbours 4 O at 1.43–1.53 Å
O: neighbours 0 to 1 Si at 1.56–1.68 Å, 0 to 1 Sn at 1.90–2.38 Å, 0 to 3 Na at 2.22–3.04 Å, 0 to 1 S at 1.43–1.53 Å, 0 to 1 Mg at 1.89–2.56 Å
Volume 986.7 Å³ per formula unit, formation energy -2.260 eV/atom

* * *

Relaxed crystal structure (±0.7 kcal/mol per atom)

Na6Mg2Sn6Si5S7O48
Space group P1 (No. 1), 222 atoms in the conventional cell
Cell: a = 8.647 Å, b = 14.936 Å, c = 22.421 Å, α = 89.85 °, β = 89.91 °, γ = 89.87 °
Na: neighbours 5 to 9 O at 2.23–3.05 Å
Mg: neighbours 6 O at 1.87–2.36 Å
Si: neighbours 4 O at 1.56–1.68 Å
Sn: neighbours 6 O at 1.88–2.25 Å
S: neighbours 4 O at 1.42–1.51 Å
O: neighbours 0 to 1 S at 1.42–1.51 Å, 0 to 1 Sn at 1.88–2.25 Å, 0 to 1 Si at 1.56–1.68 Å, 0 to 4 Na at 2.23–3.05 Å, 0 to 1 Mg at 1.87–2.36 Å
Volume 965.3 Å³ per formula unit, formation energy -3606 kcal/mol